## Crystal structures (computed, ±5 kJ/mol per atom)

### Li4V3P8O29
Space group P1 (No. 1), 88 atoms in the conventional cell
Cell: a = 9.512 Å, b = 9.571 Å, c = 14.317 Å, α = 88.98 °, β = 88.21 °, γ = 60.47 °
Li: neighbours 3 to 4 O at 1.85–2.33 Å
V: neighbours 6 O at 1.70–2.03 Å
P: neighbours 4 O at 1.45–1.68 Å
O: neighbours 1 to 2 P at 1.45–1.68 Å, 0 to 2 Li at 1.85–2.33 Å, 0 to 1 V at 1.70–2.03 Å
Volume 566.8 Å³ per formula unit, formation energy −10282 kJ/mol

### Ba3TbIrRuO9
Space group P6_3mc (No. 186), 30 atoms in the conventional cell
Cell: a = 5.855 Å, c = 14.483 Å
Ba ×2 at 0.6667 0.3333 0.0935; neighbours 12 O at 2.87–3.06 Å
Ba ×2 at 0.3333 0.6667 0.9039; neighbours 12 O at 2.87–3.12 Å
Ba ×2 at 0.0000 0.0000 0.7502; neighbours 12 O at 2.93–2.96 Å
Tb ×2 at 0.0000 0.0000 0.9993; neighbours 6 O at 2.17–2.20 Å
Ir ×2 at 0.6667 0.3333 0.8352; neighbours 6 O at 1.97–2.03 Å, 1 Ru at 2.48 Å
Ru ×2 at 0.3333 0.6667 0.1638; neighbours 6 O at 1.93–2.01 Å, 1 Ir at 2.48 Å
O ×6 at 0.5093 0.0186 0.7486; neighbours 1 Ru at 2.01 Å, 1 Ir at 2.03 Å, 4 Ba at 2.87–2.93 Å
O ×6 at 0.8242 0.6485 0.5889; neighbours 1 Ru at 1.93 Å, 1 Tb at 2.20 Å, 4 Ba at 2.93–3.12 Å
O ×6 at 0.1753 0.3505 0.4139; neighbours 1 Ir at 1.97 Å, 1 Tb at 2.17 Å, 4 Ba at 2.93–3.06 Å
Volume 215.0 Å³ per formula unit, formation energy −3512 kJ/mol

### MgV4O5F7
Space group P1 (No. 1), 17 atoms in the conventional cell
Cell: a = 5.154 Å, b = 5.295 Å, c = 8.651 Å, α = 75.73 °, β = 89.80 °, γ = 61.28 °
Mg ×1 at 0.9667 0.0940 0.6525; neighbours 4 F at 1.96–2.10 Å, 2 O at 1.98–2.07 Å
V ×1 at 0.2543 0.4696 0.7635; neighbours 3 O at 1.87–1.91 Å, 3 F at 2.00–2.13 Å
V ×1 at 0.4862 0.0210 0.4849; neighbours 3 O at 1.67–1.98 Å, 3 F at 1.99–2.00 Å
V ×1 at 0.7809 0.5088 0.2458; neighbours 2 O at 1.64–1.95 Å, 4 F at 1.88–2.09 Å
V ×1 at 0.0474 0.9916 0.9996; neighbours 2 O at 1.67–1.81 Å, 4 F at 1.91–2.10 Å
O ×1 at 0.2051 0.7617 0.8637; neighbours 2 V at 1.81–1.87 Å, 1 Mg at 2.07 Å
O ×1 at 0.2511 0.2466 0.6216; neighbours 2 V at 1.89 Å, 1 Mg at 1.98 Å
O ×1 at 0.1711 0.2342 0.9403; neighbours 2 V at 1.67–1.91 Å
O ×1 at 0.1348 0.3008 0.3190; neighbours 2 V at 1.64–1.98 Å
O ×1 at 0.6734 0.8023 0.3680; neighbours 2 V at 1.67–1.95 Å
F ×1 at 0.6869 0.2702 0.4472; neighbours 1 Mg at 2.00 Å, 2 V at 2.00–2.09 Å
F ×1 at 0.6993 0.2509 0.8076; neighbours 1 Mg at 1.96 Å, 2 V at 2.00–2.10 Å
F ×1 at 0.8134 0.7871 0.6688; neighbours 2 V at 1.99–2.08 Å, 1 Mg at 2.10 Å
F ×1 at 0.8048 0.7751 0.0643; neighbours 2 V at 1.88–2.06 Å
F ×1 at 0.7731 0.2408 0.1331; neighbours 2 V at 1.92–2.01 Å
F ×1 at 0.3371 0.7192 0.1836; neighbours 2 V at 1.91–2.01 Å
F ×1 at 0.2894 0.7759 0.5652; neighbours 2 V at 2.00–2.13 Å, 1 Mg at 2.03 Å
Volume 198.8 Å³ per formula unit, formation energy −4666 kJ/mol

### LuOs3B2
Space group P6/mmm (No. 191), 6 atoms in the conventional cell
Cell: a = 5.472 Å, c = 3.014 Å
Lu ×1 at 0.0000 0.0000 0.0000; neighbours 2 Lu at 3.01 Å, 12 Os at 3.12 Å, 6 B at 3.16 Å
B ×2 at 0.6667 0.3333 0.0000; neighbours 6 Os at 2.18 Å, 3 Lu at 3.16 Å
Os ×3 at 0.0000 0.5000 0.5000; neighbours 4 B at 2.18 Å, 6 Os at 2.74–3.01 Å, 4 Lu at 3.12 Å
Volume 78.2 Å³ per formula unit, formation energy −161 kJ/mol

### MoZn7
Space group Fm-3m (No. 225), 32 atoms in the conventional cell
Cell: a = 7.765 Å
Zn ×24 at 0.2500 0.2500 0.0000; neighbours 10 Zn at 2.75 Å, 2 Mo at 2.75 Å
Zn ×4 at 0.0000 0.0000 0.5000; neighbours 12 Zn at 2.75 Å
Mo ×4 at 0.5000 0.0000 0.5000; neighbours 12 Zn at 2.75 Å
Volume 117.0 Å³ per formula unit, formation energy −17 kJ/mol

### ErAsSe
Space group P2_1/m (No. 11), 6 atoms in the conventional cell
Cell: a = 3.886 Å, b = 3.858 Å, c = 8.534 Å, β = 90.70 °
Er ×2 at 0.2602 0.2500 0.7219; neighbours 5 Se at 2.85–2.96 Å, 4 As at 3.01–3.09 Å
As ×2 at 0.7829 0.2500 0.9974; neighbours 2 As at 2.56 Å, 4 Er at 3.01–3.09 Å
Se ×2 at 0.2451 0.2500 0.3749; neighbours 5 Er at 2.85–2.96 Å
Volume 64.0 Å³ per formula unit, formation energy −483 kJ/mol

### Er4NiGa12
Space group Im-3m (No. 229), 34 atoms in the conventional cell
Cell: a = 8.435 Å
Er ×8 at 0.2500 0.2500 0.7500; neighbours 12 Ga at 2.98–3.00 Å, 2 Ni at 3.65 Å, 6 Er at 4.22 Å
Ga ×12 at 0.5000 0.0000 0.7500; neighbours 8 Ga at 2.77–2.98 Å, 4 Er at 2.98 Å
Ga ×12 at 0.5000 0.5000 0.2132; neighbours 1 Ni at 2.42 Å, 4 Ga at 2.77 Å, 4 Er at 3.00 Å
Ni ×2 at 0.0000 0.0000 0.0000; neighbours 6 Ga at 2.42 Å, 8 Er at 3.65 Å
Volume 300.1 Å³ per formula unit, formation energy −1065 kJ/mol

### H3NSO3
Space group Pbca (No. 61), 64 atoms in the conventional cell
Cell: a = 7.900 Å, b = 9.495 Å, c = 7.967 Å
H ×8 at 0.1249 0.4118 0.0205; neighbours 1 O at 1.02 Å
H ×8 at 0.7677 0.3772 0.9209; neighbours 1 N at 1.02 Å
H ×8 at 0.1761 0.0411 0.9174; neighbours 1 N at 1.02 Å
S ×8 at 0.4080 0.1569 0.8413; neighbours 3 O at 1.42–1.53 Å, 1 N at 1.65 Å
N ×8 at 0.2895 0.0653 0.9726; neighbours 2 H at 1.02 Å, 1 S at 1.65 Å
O ×8 at 0.5663 0.1808 0.9491; neighbours 1 H at 1.02 Å, 1 S at 1.53 Å
O ×8 at 0.9426 0.0650 0.7965; neighbours 1 S at 1.43 Å
O ×8 at 0.3384 0.2922 0.8067; neighbours 1 S at 1.42 Å
Volume 74.7 Å³ per formula unit, formation energy −696 kJ/mol